## Relaxed crystal structures (calculated, ±0.05 eV per atom)

### KCd3H8Cl7O4
Space group P2_1/m (No. 11), 46 atoms in the conventional cell
Cell: a = 6.631 Å, b = 15.952 Å, c = 6.927 Å, β = 91.69 °
K ×2 at 0.0356 0.2500 0.6701; neighbours 3 O at 2.69–2.87 Å, 5 Cl at 3.08–3.51 Å
Cd ×4 at 0.4953 0.0958 0.8321; neighbours 1 O at 2.30 Å, 5 Cl at 2.56–2.67 Å
Cd ×2 at 0.0000 0.0000 0.0000; neighbours 6 Cl at 2.55–2.66 Å
H ×2 at 0.5840 0.7500 0.7899; neighbours 1 O at 0.97 Å
H ×4 at 0.7279 0.5758 0.5222; neighbours 1 O at 0.97 Å
H ×4 at 0.3867 0.1615 0.4599; neighbours 1 O at 0.98 Å
H ×4 at 0.9240 0.2024 0.2302; neighbours 1 O at 0.97 Å
H ×2 at 0.3792 0.7500 0.6775; neighbours 1 O at 0.98 Å
Cl ×4 at 0.8214 0.8589 0.9718; neighbours 2 Cd at 2.55–2.64 Å, 1 K at 3.15 Å
Cl ×2 at 0.6165 0.2500 0.8489; neighbours 2 Cd at 2.59 Å, 1 K at 3.08 Å
Cl ×4 at 0.1793 0.9508 0.3251; neighbours 2 Cd at 2.56–2.63 Å, 1 K at 3.51 Å
Cl ×4 at 0.3292 0.5552 0.8293; neighbours 3 Cd at 2.65–2.67 Å
O ×2 at 0.1173 0.7500 0.6941; neighbours 2 H at 0.97 Å, 1 K at 2.69 Å
O ×2 at 0.5255 0.7500 0.6604; neighbours 2 H at 0.97 Å
O ×4 at 0.6835 0.6249 0.4498; neighbours 2 H at 0.97 Å, 1 Cd at 2.30 Å, 1 K at 2.87 Å
Volume 366.2 Å³ per formula unit, formation energy −30.53 eV per formula unit

### Na3Cd4H10P6Cl3O24
Space group P1 (No. 1), 50 atoms in the conventional cell
Cell: a = 9.119 Å, b = 9.520 Å, c = 9.528 Å, α = 96.38 °, β = 115.17 °, γ = 105.73 °
Na ×1 at 0.7218 0.1705 0.6934; neighbours 6 O at 2.25–2.65 Å
Na ×1 at 0.8400 0.5511 0.9129; neighbours 5 O at 2.28–2.98 Å, 1 Cl at 2.69 Å
Na ×1 at 0.1004 0.4511 0.2416; neighbours 3 O at 2.21–2.30 Å, 2 Cl at 2.72–3.40 Å
Cd ×1 at 0.3162 0.8970 0.0502; neighbours 3 O at 2.15–2.28 Å, 2 Cl at 2.59–2.66 Å
Cd ×1 at 0.3764 0.3171 0.5330; neighbours 3 O at 2.03–2.21 Å, 1 Cl at 2.87 Å
Cd ×1 at 0.0737 0.9200 0.2914; neighbours 3 O at 2.12–2.20 Å, 2 Cl at 2.55–2.78 Å
Cd ×1 at 0.2168 0.2712 0.9374; neighbours 4 O at 2.15–2.39 Å, 1 Cl at 2.64 Å
P ×1 at 0.6529 0.7992 0.0398; neighbours 4 O at 1.49–1.66 Å
P ×1 at 0.5893 0.8332 0.7201; neighbours 1 H at 1.39 Å, 3 O at 1.47–1.62 Å
P ×1 at 0.9832 0.4158 0.6670; neighbours 5 O at 1.53–1.75 Å
P ×1 at 0.0999 0.9225 0.6737; neighbours 3 O at 1.50–1.52 Å, 1 P at 2.20 Å
P ×1 at 0.8214 0.8780 0.5806; neighbours 1 H at 1.40 Å, 2 O at 1.50–1.62 Å, 1 P at 2.20 Å
P ×1 at 0.6181 0.3030 0.0001; neighbours 4 O at 1.47–1.59 Å
H ×1 at 0.3753 0.0409 0.5273; neighbours 1 O at 0.97 Å
H ×1 at 0.5647 0.5150 0.9816; neighbours 1 O at 1.08 Å
H ×1 at 0.4820 0.6825 0.6668; neighbours 1 P at 1.39 Å
H ×1 at 0.2336 0.5024 0.5606; neighbours 1 O at 0.97 Å
H ×1 at 0.9540 0.1924 0.5518; neighbours 1 O at 0.97 Å
H ×1 at 0.4518 0.0767 0.3507; neighbours 1 O at 1.00 Å
H ×1 at 0.1394 0.6539 0.7211; neighbours 1 O at 0.99 Å
H ×1 at 0.5819 0.1830 0.1757; neighbours 1 O at 0.98 Å
H ×1 at 0.7240 0.7505 0.4495; neighbours 1 P at 1.40 Å
H ×1 at 0.6073 0.0247 0.3642; neighbours 1 O at 0.98 Å
Cl ×1 at 0.4850 0.4177 0.3083; neighbours 1 O at 1.67 Å, 1 Cd at 2.87 Å, 1 Na at 3.40 Å
Cl ×1 at 0.1155 0.0516 0.0585; neighbours 3 Cd at 2.64–2.78 Å
Cl ×1 at 0.1498 0.7205 0.1641; neighbours 2 Cd at 2.55–2.59 Å, 2 Na at 2.69–2.72 Å
O ×1 at 0.6080 0.3354 0.7543; neighbours 1 O at 1.49 Å, 1 Cd at 2.21 Å, 2 Na at 2.25–2.28 Å
O ×1 at 0.8056 0.3893 0.0928; neighbours 1 P at 1.47 Å, 2 Na at 2.30–2.49 Å
O ×1 at 0.5180 0.9339 0.6281; neighbours 1 P at 1.47 Å, 1 Na at 2.31 Å
O ×1 at 0.6643 0.6502 0.9785; neighbours 1 P at 1.52 Å, 1 Na at 2.32 Å
O ×1 at 0.6577 0.8917 0.9033; neighbours 2 P at 1.55–1.66 Å
O ×1 at 0.1804 0.0907 0.7486; neighbours 1 P at 1.51 Å, 1 Cd at 2.19 Å
O ×1 at 0.5588 0.2096 0.8246; neighbours 1 O at 1.49 Å, 1 P at 1.59 Å, 1 Na at 2.38 Å
O ×1 at 0.2995 0.4206 0.1652; neighbours 1 Cl at 1.67 Å, 1 Cd at 2.15 Å, 1 Na at 2.30 Å
O ×1 at 0.1388 0.5515 0.6856; neighbours 1 H at 0.99 Å, 1 P at 1.57 Å
O ×1 at 0.0187 0.2964 0.5624; neighbours 1 H at 0.97 Å, 1 P at 1.62 Å
O ×1 at 0.8607 0.5268 0.6751; neighbours 1 O at 1.54 Å, 1 P at 1.75 Å, 1 Na at 2.34 Å
O ×1 at 0.3338 0.0884 0.4402; neighbours 1 H at 0.97 Å, 2 Cd at 2.12–2.19 Å
O ×1 at 0.0061 0.3575 0.8153; neighbours 1 P at 1.53 Å, 1 Cd at 2.21 Å, 2 Na at 2.39–2.98 Å
O ×1 at 0.7869 0.0169 0.5373; neighbours 1 P at 1.50 Å, 1 Na at 2.33 Å
O ×1 at 0.0963 0.8686 0.5181; neighbours 1 P at 1.50 Å, 1 Cd at 2.20 Å
O ×1 at 0.1563 0.8266 0.7898; neighbours 1 P at 1.52 Å, 1 Cd at 2.18 Å
O ×1 at 0.7604 0.8289 0.7097; neighbours 2 P at 1.62 Å
O ×1 at 0.7823 0.3789 0.5429; neighbours 1 O at 1.54 Å, 1 P at 1.61 Å, 1 Na at 2.65 Å
O ×1 at 0.8098 0.9003 0.1925; neighbours 1 P at 1.50 Å, 1 Cd at 2.12 Å
O ×1 at 0.2895 0.4918 0.4959; neighbours 1 H at 0.97 Å, 1 Cd at 2.03 Å, 1 Na at 2.21 Å
O ×1 at 0.5024 0.4006 0.9807; neighbours 1 H at 1.08 Å, 1 P at 1.55 Å, 1 Cd at 2.39 Å
O ×1 at 0.5437 0.1687 0.0606; neighbours 1 H at 0.98 Å, 1 P at 1.57 Å
O ×1 at 0.5176 0.0593 0.2935; neighbours 2 H at 0.98–1.00 Å, 1 Cd at 2.28 Å
O ×1 at 0.4846 0.7817 0.0384; neighbours 1 P at 1.49 Å, 1 Cd at 2.15 Å
Volume 695.8 Å³ per formula unit, formation energy −76.46 eV per formula unit

### CdNi2H24Cl6O12
Space group P3 (No. 143), 90 atoms in the conventional cell
Cell: a = 9.833 Å, c = 11.092 Å
Cd ×1 at 0.0000 0.0000 0.9926; neighbours 6 Cl at 2.58–2.64 Å
Cd ×1 at 0.3333 0.6667 0.5311; neighbours 6 Cl at 2.60 Å
Ni ×1 at 0.0000 0.0000 0.5053; neighbours 6 O at 2.05 Å
Ni ×1 at 0.6667 0.3333 0.1297; neighbours 6 O at 2.05 Å
Ni ×1 at 0.6667 0.3333 0.6076; neighbours 6 O at 2.04–2.07 Å
Ni ×1 at 0.3333 0.6667 0.0301; neighbours 6 O at 2.04–2.07 Å
H ×3 at 0.8534 0.3265 0.9713; neighbours 1 O at 0.97 Å
H ×3 at 0.9570 0.4642 0.0557; neighbours 1 O at 0.97 Å
H ×3 at 0.3780 0.2405 0.2095; neighbours 1 O at 0.97 Å
H ×3 at 0.4732 0.2430 0.3224; neighbours 1 O at 0.97 Å
H ×3 at 0.8626 0.5304 0.7805; neighbours 1 O at 0.97 Å
H ×3 at 0.9539 0.4607 0.7104; neighbours 1 O at 0.97 Å
H ×3 at 0.4704 0.0946 0.4765; neighbours 1 O at 0.98 Å
H ×3 at 0.3780 0.1736 0.5267; neighbours 1 O at 0.98 Å
H ×3 at 0.5750 0.7094 0.1494; neighbours 1 O at 0.98 Å
H ×3 at 0.4378 0.5692 0.2181; neighbours 1 O at 0.98 Å
H ×3 at 0.5365 0.7762 0.8473; neighbours 1 O at 0.98 Å
H ×3 at 0.6183 0.8798 0.9599; neighbours 1 O at 0.97 Å
H ×3 at 0.1997 0.2442 0.6251; neighbours 1 O at 0.98 Å
H ×3 at 0.2061 0.1069 0.6868; neighbours 1 O at 0.98 Å
H ×3 at 0.1364 0.8497 0.4187; neighbours 1 O at 0.98 Å
H ×3 at 0.1282 0.9467 0.3156; neighbours 1 O at 0.97 Å
Cl ×3 at 0.1506 0.4261 0.6651; neighbours 1 Cd at 2.60 Å
Cl ×3 at 0.0881 0.6043 0.3992; neighbours 1 Cd at 2.62 Å
Cl ×3 at 0.0660 0.8313 0.1415; neighbours 1 Cd at 2.64 Å
Cl ×3 at 0.8511 0.7403 0.8736; neighbours 1 Cd at 2.58 Å
O ×3 at 0.8555 0.4132 0.0153; neighbours 2 H at 0.97 Å, 1 Ni at 2.05 Å
O ×3 at 0.4683 0.2324 0.2353; neighbours 2 H at 0.97 Å, 1 Ni at 2.06 Å
O ×3 at 0.8597 0.4696 0.7108; neighbours 2 H at 0.97 Å, 1 Ni at 2.04 Å
O ×3 at 0.4796 0.1961 0.4945; neighbours 2 H at 0.98 Å, 1 Ni at 2.07 Å
O ×3 at 0.4735 0.6136 0.1374; neighbours 2 H at 0.98 Å, 1 Ni at 2.07 Å
O ×3 at 0.5168 0.8146 0.9227; neighbours 2 H at 0.97 Å, 1 Ni at 2.04 Å
O ×3 at 0.1955 0.1444 0.6073; neighbours 2 H at 0.98 Å, 1 Ni at 2.06 Å
O ×3 at 0.1435 0.9506 0.4026; neighbours 2 H at 0.97 Å, 1 Ni at 2.05 Å
Volume 464.3 Å³ per formula unit, formation energy −51.51 eV per formula unit

### CdHClO
Space group P6_3mc (No. 186), 8 atoms in the conventional cell
Cell: a = 3.653 Å, c = 10.130 Å
Cd ×2 at 0.6667 0.3333 0.4907; neighbours 3 O at 2.25 Å, 3 Cl at 2.70 Å
H ×2 at 0.0000 0.0000 0.3178; neighbours 1 O at 0.97 Å
Cl ×2 at 0.6667 0.3333 0.1578; neighbours 3 Cd at 2.70 Å
O ×2 at 0.0000 0.0000 0.4133; neighbours 1 H at 0.97 Å, 3 Cd at 2.25 Å
Volume 58.5 Å³ per formula unit, formation energy −5.31 eV per formula unit

### Cd2H3ClO3
Space group Pnma (No. 62), 36 atoms in the conventional cell
Cell: a = 6.749 Å, b = 7.390 Å, c = 9.836 Å
Cd ×4 at 0.8139 0.2500 0.7637; neighbours 5 O at 2.25–2.32 Å, 1 Cl at 2.72 Å
Cd ×4 at 0.0000 0.5000 0.5000; neighbours 4 O at 2.23 Å, 2 Cl at 2.82 Å
H ×8 at 0.4202 0.4501 0.2787; neighbours 1 O at 0.96 Å
H ×4 at 0.6896 0.2500 0.4869; neighbours 1 O at 0.96 Å
Cl ×4 at 0.6895 0.7500 0.5403; neighbours 3 Cd at 2.72–2.82 Å
O ×4 at 0.6807 0.7500 0.0278; neighbours 1 H at 0.96 Å, 3 Cd at 2.23–2.32 Å
O ×8 at 0.9392 0.5523 0.2809; neighbours 1 H at 0.96 Å, 3 Cd at 2.23–2.26 Å
Volume 122.6 Å³ per formula unit, formation energy −11.46 eV per formula unit

### SrCd2H16Cl6O8
Space group P-1 (No. 2), 66 atoms in the conventional cell
Cell: a = 7.519 Å, b = 8.999 Å, c = 12.616 Å, α = 76.83 °, β = 82.91 °, γ = 86.60 °
Sr ×2 at 0.5420 0.3396 0.8881; neighbours 8 O at 2.59–2.98 Å, 1 Cl at 3.08 Å
Cd ×2 at 0.6159 0.8133 0.5927; neighbours 6 Cl at 2.51–2.71 Å
Cd ×2 at 0.1138 0.8320 0.6025; neighbours 6 Cl at 2.57–2.69 Å
H ×2 at 0.1988 0.5199 0.0178; neighbours 1 O at 0.97 Å
H ×2 at 0.2788 0.6084 0.9037; neighbours 1 O at 0.97 Å
H ×2 at 0.8262 0.1505 0.0440; neighbours 1 O at 0.97 Å
H ×2 at 0.8825 0.1433 0.9216; neighbours 1 O at 0.98 Å
H ×2 at 0.2268 0.1896 0.0800; neighbours 1 O at 0.97 Å
H ×2 at 0.2714 0.0751 0.0038; neighbours 1 O at 0.97 Å
H ×2 at 0.2112 0.2896 0.7617; neighbours 1 O at 0.98 Å
H ×2 at 0.2963 0.4432 0.6966; neighbours 1 O at 0.97 Å
H ×2 at 0.7837 0.4381 0.6607; neighbours 1 O at 0.97 Å
H ×2 at 0.6859 0.3061 0.6390; neighbours 1 O at 0.97 Å
H ×2 at 0.4702 0.0638 0.7690; neighbours 1 O at 0.97 Å
H ×2 at 0.5535 0.9838 0.8736; neighbours 1 O at 0.97 Å
H ×2 at 0.9629 0.5667 0.1652; neighbours 1 O at 0.97 Å
H ×2 at 0.1034 0.4365 0.1869; neighbours 1 O at 0.97 Å
H ×2 at 0.0707 0.7896 0.2540; neighbours 1 O at 0.98 Å
H ×2 at 0.9576 0.9391 0.2228; neighbours 1 O at 0.97 Å
Cl ×2 at 0.6415 0.9692 0.3841; neighbours 3 Cd at 2.68–2.71 Å
Cl ×2 at 0.1621 0.9750 0.3904; neighbours 3 Cd at 2.63–2.68 Å
Cl ×2 at 0.8976 0.6520 0.5544; neighbours 2 Cd at 2.56–2.58 Å
Cl ×2 at 0.5839 0.6845 0.7928; neighbours 1 Cd at 2.51 Å, 1 Sr at 3.08 Å
Cl ×2 at 0.3710 0.6481 0.5560; neighbours 2 Cd at 2.57 Å
Cl ×2 at 0.0681 0.7875 0.8136; neighbours 1 Cd at 2.58 Å
O ×2 at 0.3090 0.5328 0.9675; neighbours 2 H at 0.97 Å, 2 Sr at 2.66–2.74 Å
O ×2 at 0.7811 0.1327 0.9793; neighbours 2 H at 0.97 Å, 1 Sr at 2.68 Å
O ×2 at 0.3146 0.1636 0.0237; neighbours 2 H at 0.97 Å, 1 Sr at 2.59 Å
O ×2 at 0.2763 0.3767 0.7689; neighbours 2 H at 0.97 Å, 1 Sr at 2.61 Å
O ×2 at 0.7285 0.3422 0.6976; neighbours 2 H at 0.97 Å, 1 Sr at 2.62 Å
O ×2 at 0.5039 0.0809 0.8366; neighbours 2 H at 0.97 Å, 1 Sr at 2.60 Å
O ×2 at 0.0888 0.5416 0.1482; neighbours 2 H at 0.97 Å, 1 Sr at 2.98 Å
O ×2 at 0.9813 0.8392 0.2066; neighbours 2 H at 0.97 Å
Volume 412.2 Å³ per formula unit, formation energy −43.72 eV per formula unit

### KCdCl3
Space group Pnma (No. 62), 20 atoms in the conventional cell
Cell: a = 8.731 Å, b = 3.959 Å, c = 14.407 Å
K ×4 at 0.4277 0.7500 0.6777; neighbours 9 Cl at 3.18–3.71 Å
Cd ×4 at 0.8282 0.2500 0.5556; neighbours 6 Cl at 2.50–2.69 Å
Cl ×4 at 0.9790 0.2500 0.3967; neighbours 3 Cd at 2.64–2.69 Å, 2 K at 3.26–3.71 Å
Cl ×4 at 0.6641 0.7500 0.4892; neighbours 2 Cd at 2.62 Å, 3 K at 3.22–3.41 Å
Cl ×4 at 0.7937 0.7500 0.2126; neighbours 1 Cd at 2.50 Å, 4 K at 3.18 Å
Volume 124.5 Å³ per formula unit, formation energy −8.81 eV per formula unit

### KCdCl3O
Space group Pnma (No. 62), 24 atoms in the conventional cell
Cell: a = 7.894 Å, b = 3.982 Å, c = 18.256 Å
K ×4 at 0.6309 0.7500 0.6957; neighbours 7 Cl at 3.07–3.51 Å, 2 O at 3.15 Å
Cd ×4 at 0.0721 0.2500 0.5901; neighbours 6 Cl at 2.52–2.76 Å
Cl ×4 at 0.9245 0.2500 0.7127; neighbours 1 Cd at 2.52 Å, 4 K at 3.07 Å
Cl ×4 at 0.2703 0.7500 0.6219; neighbours 2 Cd at 2.60 Å, 2 K at 3.15–3.51 Å
Cl ×4 at 0.1499 0.2500 0.4524; neighbours 3 Cd at 2.59–2.76 Å, 1 K at 3.21 Å
O ×4 at 0.5456 0.2500 0.5676; neighbours 2 K at 3.15 Å
Volume 143.5 Å³ per formula unit, formation energy −6.25 eV per formula unit